## Polymorphs of OsSi2 (computed, machine-learned potential, ±7 meV/atom)

A) Cmce, 42.0 Å³ per formula unit, relative energy 0 meV/atom
   Si: 4 Os at 2.46–2.49 Å, 4 Si at 2.53–2.60 Å
   Si: 4 Os at 2.45–2.51 Å, 3 Si at 2.55–2.60 Å
   Os: 8 Si at 2.46–2.51 Å, 2 Os at 3.04 Å
   Os: 8 Si at 2.45–2.48 Å, 2 Os at 3.04 Å

B) C2/m, 41.9 Å³ per formula unit, relative energy 30 meV/atom
   Si: 5 Os at 2.49–2.59 Å
   Si: 3 Si at 2.27–2.58 Å, 3 Os at 2.43–2.49 Å
   Os: 8 Si at 2.43–2.59 Å, 3 Os at 2.90–2.98 Å